Crystal structures (computed, machine-learned potential, ±0.7 kcal/mol per atom)

### NdTe
Space group Fm-3m (No. 225), 8 atoms in the conventional cell
Cell: a = 6.250 Å
Nd ×4 at 0.5000 0.0000 0.5000; neighbours 6 Te at 3.12 Å, 12 Nd at 4.42 Å
Te ×4 at 0.5000 0.5000 0.5000; neighbours 6 Nd at 3.12 Å
Volume 61.0 Å³ per formula unit, formation energy -78 kcal/mol
Same arrangement of atoms: ZrZn, SmP, PaAs, MoC

### NdTe3
Space group Cmcm (No. 63), 16 atoms in the conventional cell
Cell: a = 4.333 Å, b = 25.656 Å, c = 4.335 Å
Nd ×4 at 0.0000 0.6688 0.7500; neighbours 9 Te at 3.20–3.33 Å, 4 Nd at 4.33 Å
Te ×4 at 0.0000 0.9296 0.2500; neighbours 4 Te at 3.06 Å, 2 Nd at 3.33 Å
Te ×4 at 0.5000 0.7047 0.2500; neighbours 5 Nd at 3.20–3.25 Å
Te ×4 at 0.5000 0.9297 0.7500; neighbours 4 Te at 3.06 Å, 2 Nd at 3.33 Å
Volume 120.5 Å³ per formula unit, formation energy -108 kcal/mol

### Nd2Te3
Space group Pnma (No. 62), 20 atoms in the conventional cell
Cell: a = 12.133 Å, b = 4.371 Å, c = 11.817 Å
Nd ×4 at 0.1960 0.2500 0.9999; neighbours 8 Te at 3.20–3.66 Å, 8 Nd at 4.29–5.00 Å
Nd ×4 at 0.0156 0.2500 0.6875; neighbours 7 Te at 3.14–3.21 Å, 10 Nd at 4.29–5.00 Å
Te ×4 at 0.4561 0.2500 0.3766; neighbours 5 Nd at 3.14–3.26 Å
Te ×4 at 0.2743 0.2500 0.7005; neighbours 5 Nd at 3.14–3.66 Å
Te ×4 at 0.6198 0.2500 0.0570; neighbours 5 Nd at 3.14–3.20 Å
Volume 156.7 Å³ per formula unit, formation energy -199 kcal/mol

### Nd4Te7
Space group P4mm (No. 99), 11 atoms in the conventional cell
Cell: a = 4.525 Å, c = 17.237 Å
Nd ×1 at 0.0000 0.0000 0.3652; neighbours 8 Te at 3.20–3.36 Å, 4 Nd at 4.53 Å
Nd ×1 at 0.0000 0.0000 0.8672; neighbours 9 Te at 3.18–3.32 Å, 4 Nd at 4.53 Å
Nd ×1 at 0.5000 0.5000 0.1280; neighbours 5 Te at 3.06 Å, 4 Nd at 4.53 Å
Nd ×1 at 0.5000 0.5000 0.6360; neighbours 9 Te at 3.21–3.31 Å, 4 Nd at 4.53 Å
Te ×2 at 0.5000 0.0000 0.0081; neighbours 4 Nd at 3.06–3.32 Å, 4 Te at 3.20 Å
Te ×2 at 0.5000 0.0000 0.4962; neighbours 4 Nd at 3.20–3.31 Å, 4 Te at 3.20 Å
Te ×1 at 0.0000 0.0000 0.6828; neighbours 5 Nd at 3.18–3.30 Å
Te ×1 at 0.5000 0.5000 0.3061; neighbours 5 Nd at 3.07–3.36 Å
Te ×1 at 0.5000 0.5000 0.8220; neighbours 5 Nd at 3.21–3.29 Å
Volume 353.0 Å³ per formula unit, formation energy -328 kcal/mol


Crystal structures (±5 kJ/mol per atom)

Nd2UTe5
Space group Pmm2 (No. 25), 16 atoms in the conventional cell
Cell: a = 4.360 Å, b = 4.362 Å, c = 26.498 Å
Nd ×1 at 0.0000 0.0000 0.0924; neighbours 9 Te at 3.20–3.30 Å, 4 Nd at 4.36 Å
Nd ×1 at 0.0000 0.0000 0.4217; neighbours 7 Te at 3.17–3.26 Å, 4 Nd at 4.36 Å
Nd ×1 at 0.0000 0.0000 0.7520; neighbours 7 Te at 3.17–3.25 Å, 4 Nd at 4.36 Å
Nd ×1 at 0.5000 0.5000 0.2481; neighbours 7 Te at 3.17–3.26 Å, 4 Nd at 4.36 Å
U ×1 at 0.5000 0.5000 0.5778; neighbours 7 Te at 3.18–3.23 Å, 4 U at 4.36 Å
U ×1 at 0.5000 0.5000 0.9087; neighbours 9 Te at 3.21–3.24 Å, 4 U at 4.36 Å
Te ×1 at 0.0000 0.0000 0.2144; neighbours 5 Nd at 3.21–3.23 Å
Te ×1 at 0.0000 0.0000 0.5449; neighbours 4 U at 3.20 Å, 1 Nd at 3.26 Å
Te ×1 at 0.0000 0.0000 0.8747; neighbours 4 U at 3.21 Å, 1 Nd at 3.25 Å
Te ×1 at 0.5000 0.5000 0.1250; neighbours 5 Nd at 3.20–3.26 Å
Te ×1 at 0.5000 0.5000 0.4559; neighbours 4 Nd at 3.21 Å, 1 U at 3.23 Å
Te ×1 at 0.5000 0.5000 0.7864; neighbours 4 Nd at 3.22 Å, 1 U at 3.24 Å
Te ×1 at 0.5000 0.0000 0.9990; neighbours 4 Te at 3.08 Å, 2 U at 3.24 Å, 2 Nd at 3.30 Å
Te ×1 at 0.5000 0.0000 0.3351; neighbours 4 Nd at 3.17 Å
Te ×1 at 0.5000 0.0000 0.6650; neighbours 2 Nd at 3.17 Å, 2 U at 3.18 Å
Te ×1 at 0.0000 0.5000 0.9990; neighbours 4 Te at 3.08 Å, 2 U at 3.24 Å, 2 Nd at 3.30 Å
Volume 252.0 Å³ per formula unit, formation energy -1103 kJ/mol

NdUTe6
Space group Amm2 (No. 38), 16 atoms in the conventional cell
Cell: a = 4.347 Å, b = 4.346 Å, c = 25.248 Å
Nd ×2 at 0.0000 0.0000 0.8324; neighbours 9 Te at 3.22–3.30 Å, 4 Nd at 4.35 Å
U ×2 at 0.5000 0.5000 0.6665; neighbours 9 Te at 3.21–3.23 Å, 4 U at 4.35 Å
Te ×2 at 0.0000 0.5000 0.9302; neighbours 4 Te at 3.07 Å, 2 Nd at 3.29 Å
Te ×2 at 0.5000 0.0000 0.5717; neighbours 4 Te at 3.07 Å, 2 U at 3.23 Å
Te ×2 at 0.0000 0.0000 0.7032; neighbours 4 U at 3.21 Å, 1 Nd at 3.26 Å
Te ×2 at 0.5000 0.5000 0.7940; neighbours 1 U at 3.22 Å, 4 Nd at 3.22 Å
Te ×2 at 0.0000 0.5000 0.5716; neighbours 4 Te at 3.07 Å, 2 U at 3.23 Å
Te ×2 at 0.5000 0.0000 0.9305; neighbours 4 Te at 3.07 Å, 2 Nd at 3.30 Å
Volume 238.5 Å³ per formula unit, formation energy -782 kJ/mol

Nd3Ti
Space group Pm-3m (No. 221), 4 atoms in the conventional cell
Cell: a = 4.842 Å
Nd ×3 at 0.5000 0.0000 0.0000; neighbours 14 Nd at 3.42–4.84 Å, 4 Ti at 3.42 Å
Ti ×1 at 0.5000 0.5000 0.5000; neighbours 12 Nd at 3.42 Å
Volume 113.5 Å³ per formula unit, formation energy 81 kJ/mol